## RbK2MgTbV2O8 polymorphs (calculated, machine-learned potential, ±7 meV/atom)

1) P1, 248.1 Å³ per formula unit, energy above the lowest 13 meV/atom; a = 5.551 Å, b = 5.882 Å, c = 8.314 Å, α = 86.8 °, β = 89.7 °, γ = 66.3 °
   K: 7 to 8 O at 2.51–3.33 Å
   Rb: 8 O at 2.92–3.70 Å
   Tb: 6 O at 2.21–2.76 Å
   Mg: 5 O at 1.97–2.11 Å
   V: 4 O at 1.68–1.89 Å
   O: 1 V at 1.68–1.89 Å, 0 to 1 Mg at 1.97–2.11 Å, 0 to 1 Tb at 2.21–2.76 Å, 1 to 2 K at 2.51–3.33 Å, 0 to 2 Rb at 2.92–3.70 Å
2) P1, 222.8 Å³ per formula unit, energy above the lowest 0 meV/atom; a = 5.625 Å, b = 5.977 Å, c = 7.834 Å, α = 76.0 °, β = 75.0 °, γ = 62.2 °
   K: 10 O at 2.62–3.42 Å
   Rb: 9 O at 2.73–3.68 Å
   Tb: 6 O at 2.19–2.45 Å
   Mg: 4 O at 1.98–2.04 Å
   V: 5 O at 1.71–2.29 Å
   O: 1 to 2 V at 1.71–2.29 Å, 0 to 1 Tb at 2.19–2.45 Å, 1 to 3 K at 2.62–3.42 Å, 0 to 2 Rb at 2.73–3.68 Å, 0 to 1 Mg at 1.98–2.04 Å
3) Cm, 229.6 Å³ per formula unit, energy above the lowest 19 meV/atom; a = 9.928 Å, b = 5.889 Å, c = 8.035 Å, β = 102.2 °
   K: 8 to 10 O at 2.75–3.34 Å
   Rb: 10 O at 2.81–3.65 Å
   Tb: 6 O at 2.19–2.33 Å
   Mg: 4 O at 1.90–2.04 Å
   V: 4 to 5 O at 1.69–2.26 Å
   O: 1 to 2 V at 1.69–2.26 Å, 0 to 1 Mg at 1.90–2.04 Å, 0 to 1 Tb at 2.19–2.33 Å, 1 to 3 K at 2.75–3.34 Å, 0 to 3 Rb at 2.81–3.65 Å